Relaxed crystal structures (computed, from a machine-learned potential, ±0.03 eV per atom)

MgVS2
Space group R3m (No. 160), 12 atoms in the conventional cell
Cell: a = 3.705 Å, c = 19.344 Å
Mg ×3 at 0.6667 0.3333 0.1874; neighbours 4 S at 2.33–2.48 Å
V ×3 at 0.0000 0.0000 0.0054; neighbours 6 S at 2.45–2.72 Å
S ×3 at 0.6667 0.3333 0.0667; neighbours 1 Mg at 2.33 Å, 3 V at 2.45 Å
S ×3 at 0.0000 0.0000 0.2520; neighbours 3 Mg at 2.48 Å, 3 V at 2.72 Å
Volume 76.7 Å³ per formula unit, formation energy -4.82 eV per formula unit
Same arrangement of atoms: AgScS2

---

MgV2S4
Space group P3m1 (No. 156), 7 atoms in the conventional cell
Cell: a = 3.575 Å, c = 11.892 Å
Mg ×1 at 0.6667 0.3333 0.7137; neighbours 4 S at 2.32–2.43 Å
V ×1 at 0.3333 0.6667 0.0269; neighbours 6 S at 2.39–2.49 Å
V ×1 at 0.3333 0.6667 0.4612; neighbours 6 S at 2.34–2.69 Å
S ×1 at 0.0000 0.0000 0.6063; neighbours 3 Mg at 2.43 Å, 3 V at 2.69 Å
S ×1 at 0.0000 0.0000 0.1274; neighbours 3 V at 2.39 Å
S ×1 at 0.6667 0.3333 0.9090; neighbours 1 Mg at 2.32 Å, 3 V at 2.49 Å
S ×1 at 0.6667 0.3333 0.3690; neighbours 3 V at 2.34 Å
Volume 131.6 Å³ per formula unit, formation energy -7.24 eV per formula unit

---

Mg2VW3S8
Space group R3m (No. 160), 42 atoms in the conventional cell
Cell: a = 6.803 Å, c = 18.808 Å
Mg ×3 at 0.3333 0.6667 0.5251; neighbours 4 S at 2.38–2.46 Å
Mg ×3 at 0.3333 0.6667 0.6932; neighbours 6 S at 2.46–2.60 Å
V ×3 at 0.0000 0.0000 0.5206; neighbours 6 S at 2.50–2.52 Å
W ×9 at 0.7992 0.2008 0.6730; neighbours 6 S at 2.36–2.61 Å, 2 W at 2.70 Å
S ×9 at 0.1661 0.8339 0.6032; neighbours 2 Mg at 2.46–2.60 Å, 1 V at 2.50 Å, 2 W at 2.55 Å
S ×9 at 0.9798 0.4899 0.7627; neighbours 2 W at 2.41 Å, 1 Mg at 2.46 Å, 1 V at 2.52 Å
S ×3 at 0.6667 0.3333 0.5786; neighbours 3 W at 2.36 Å
S ×3 at 0.0000 0.0000 0.7321; neighbours 1 Mg at 2.38 Å, 3 W at 2.61 Å
Volume 251.3 Å³ per formula unit, formation energy -13.54 eV per formula unit
Same arrangement of atoms: Mg2MnW3S8, Mg2FeMo3S8, Mg2MnMo3S8, Mg2FeW3S8

---

MgVWS4
Space group Imm2 (No. 44), 28 atoms in the conventional cell
Cell: a = 7.310 Å, b = 7.534 Å, c = 8.825 Å
Mg ×2 at 0.0000 0.0000 0.6413; neighbours 4 S at 2.40 Å
Mg ×2 at 0.0000 0.5000 0.4825; neighbours 6 S at 2.29–2.64 Å
V ×4 at 0.5000 0.7463 0.5116; neighbours 6 S at 2.29–2.58 Å
W ×4 at 0.6894 0.5000 0.7276; neighbours 6 S at 2.38–2.71 Å, 1 W at 2.77 Å
S ×4 at 0.7192 0.0000 0.4978; neighbours 1 Mg at 2.41 Å, 1 W at 2.48 Å, 2 V at 2.50 Å
S ×4 at 0.5000 0.2488 0.7716; neighbours 1 V at 2.29 Å, 2 W at 2.38 Å, 1 Mg at 2.64 Å
S ×4 at 0.6890 0.5000 0.4565; neighbours 1 Mg at 2.29 Å, 2 V at 2.36 Å, 1 W at 2.39 Å
S ×4 at 0.5000 0.8036 0.2231; neighbours 2 Mg at 2.40–2.59 Å, 1 V at 2.58 Å, 2 W at 2.71 Å
Volume 121.5 Å³ per formula unit, formation energy -7.05 eV per formula unit

---

Mg2V3WS8
Space group Cm (No. 8), 28 atoms in the conventional cell
Cell: a = 12.233 Å, b = 7.219 Å, c = 7.119 Å, β = 124.02 °
Mg ×2 at 0.3822 0.5000 0.1121; neighbours 4 S at 2.40–2.42 Å
Mg ×2 at 0.6326 0.5000 0.8630; neighbours 4 S at 2.30–2.37 Å
V ×2 at 0.0069 0.5000 0.0023; neighbours 6 S at 2.41–2.49 Å
V ×4 at 0.7548 0.2521 0.4944; neighbours 6 S at 2.39–2.50 Å
W ×2 at 0.9790 0.5000 0.5181; neighbours 6 S at 2.38–2.54 Å
S ×2 at 0.2462 0.5000 0.2570; neighbours 1 Mg at 2.40 Å, 3 V at 2.43 Å
S ×2 at 0.7451 0.5000 0.2629; neighbours 1 Mg at 2.37 Å, 1 W at 2.38 Å, 2 V at 2.39 Å
S ×4 at 0.9899 0.2571 0.7544; neighbours 1 Mg at 2.36 Å, 1 W at 2.38 Å, 2 V at 2.40–2.41 Å
S ×4 at 0.0102 0.7197 0.2742; neighbours 1 Mg at 2.42 Å, 2 V at 2.49 Å, 1 W at 2.53 Å
S ×2 at 0.7684 0.5000 0.7353; neighbours 1 Mg at 2.30 Å, 3 V at 2.42 Å
S ×2 at 0.2269 0.5000 0.7057; neighbours 1 Mg at 2.41 Å, 2 V at 2.50 Å, 1 W at 2.54 Å
Volume 260.6 Å³ per formula unit, formation energy -14.96 eV per formula unit

---

Mg2Y3VS8
Space group R-3m (No. 166), 42 atoms in the conventional cell
Cell: a = 7.727 Å, c = 18.597 Å
Y ×9 at 0.5000 0.0000 0.5000; neighbours 6 S at 2.67–2.71 Å
Mg ×6 at 0.3333 0.6667 0.2915; neighbours 4 S at 2.40–2.49 Å
V ×3 at 0.6667 0.3333 0.3333; neighbours 6 S at 2.52 Å
S ×18 at 0.5124 0.0248 0.2555; neighbours 1 Mg at 2.49 Å, 1 V at 2.52 Å, 2 Y at 2.71 Å
S ×6 at 0.6667 0.3333 0.5793; neighbours 1 Mg at 2.40 Å, 3 Y at 2.67 Å
Volume 320.4 Å³ per formula unit, formation energy -27.06 eV per formula unit
Same arrangement of atoms: Zn2CrFe3O8, Mn2Cr3FeO8, Cu2FeSn3S8, Mg2Ni3CrS8

---

Mg2YW3S8
Space group Cm (No. 8), 28 atoms in the conventional cell
Cell: a = 12.121 Å, b = 6.882 Å, c = 7.576 Å, β = 123.38 °
Y ×2 at 0.9915 0.5000 0.4627; neighbours 6 S at 2.59–2.72 Å
Mg ×2 at 0.9820 0.0000 0.9381; neighbours 6 S at 2.39–2.52 Å
Mg ×2 at 0.1465 0.0000 0.4204; neighbours 4 S at 2.40–2.50 Å
W ×4 at 0.2227 0.3071 0.9696; neighbours 6 S at 2.37–2.66 Å, 2 W at 2.66–2.83 Å
W ×2 at 0.0201 0.5000 0.9800; neighbours 6 S at 2.38–2.62 Å, 2 W at 2.83 Å
S ×2 at 0.7495 0.0000 0.2491; neighbours 3 W at 2.37 Å
S ×4 at 0.9765 0.2438 0.1818; neighbours 2 Mg at 2.50–2.52 Å, 2 W at 2.57–2.59 Å, 1 Y at 2.69 Å
S ×2 at 0.7258 0.5000 0.1789; neighbours 2 Mg at 2.48–2.49 Å, 2 W at 2.63 Å, 1 Y at 2.72 Å
S ×2 at 0.2460 0.5000 0.7201; neighbours 1 Mg at 2.39 Å, 2 W at 2.45 Å, 1 Y at 2.59 Å
S ×4 at 0.9883 0.2554 0.7244; neighbours 2 W at 2.42 Å, 1 Mg at 2.42 Å, 1 Y at 2.62 Å
S ×2 at 0.2633 0.0000 0.7992; neighbours 1 Mg at 2.40 Å, 3 W at 2.62–2.66 Å
Volume 263.9 Å³ per formula unit, formation energy -16.22 eV per formula unit

---

Mg2Y3WS8
Space group R-3m (No. 166), 42 atoms in the conventional cell
Cell: a = 7.756 Å, c = 18.493 Å
Y ×9 at 0.1667 0.8333 0.3333; neighbours 6 S at 2.67–2.72 Å
Mg ×6 at 0.3333 0.6667 0.5413; neighbours 4 S at 2.39–2.48 Å
W ×3 at 0.0000 0.0000 0.5000; neighbours 6 S at 2.54 Å
S ×18 at 0.1557 0.8443 0.5782; neighbours 1 Mg at 2.48 Å, 1 W at 2.54 Å, 2 Y at 2.72 Å
S ×6 at 0.0000 0.0000 0.2547; neighbours 1 Mg at 2.39 Å, 3 Y at 2.67 Å
Volume 321.1 Å³ per formula unit, formation energy -24.81 eV per formula unit
Same arrangement of atoms: Mg2InTi3S8, Mg2ScTi3S8, Li2CuFe3O8, Mg2MnTi3S8